## Crystal structures of NaU2Cl6 (calculated, ±6 kJ/mol)

1) P-3, 207.1 Å³ per formula unit, relative energy 0.0 kJ/mol; a = 7.735 Å, c = 3.996 Å
   Na (0.000, 0.000, 0.500): 6 Cl at 2.86 Å
   U (0.667, 0.333, 0.749): 9 Cl at 2.91–3.01 Å
   Cl (0.303, 0.378, 0.751): 1 Na at 2.86 Å, 3 U at 2.91–3.01 Å
2) P2_1/c, 207.1 Å³ per formula unit, relative energy 0.0 kJ/mol; a = 7.708 Å, b = 4.021 Å, c = 15.418 Å, β = 119.9 °
   Na (0.000, 0.000, 0.500): 6 Cl at 2.85 Å
   U (0.667, 0.751, 0.667): 9 Cl at 2.92–3.00 Å
   Cl (0.378, 0.251, 0.538): 1 Na at 2.86 Å, 3 U at 2.92–3.00 Å
   Cl (0.698, 0.251, 0.811): 1 Na at 2.86 Å, 3 U at 2.92–3.00 Å
   Cl (0.076, 0.751, 0.849): 1 Na at 2.85 Å, 3 U at 2.92–3.00 Å